Crystal structures (calculated, machine-learned potential, ±0.7 kcal/mol per atom)

BeO
Space group Fm-3m (No. 225), 8 atoms in the conventional cell
Cell: a = 3.605 Å
Be ×4 at 0.5000 0.0000 0.0000; neighbours 6 O at 1.80 Å
O ×4 at 0.5000 0.0000 0.5000; neighbours 6 Be at 1.80 Å
Volume 11.7 Å³ per formula unit, formation energy -123 kcal/mol

BeO2
Space group P1 (No. 1), 36 atoms in the conventional cell
Cell: a = 4.715 Å, b = 8.108 Å, c = 9.636 Å, α = 93.81 °, β = 92.59 °, γ = 90.52 °
Be ×1 at 0.6794 0.3076 0.4487; neighbours 4 O at 1.54–1.80 Å
Be ×1 at 0.1949 0.3977 0.5614; neighbours 3 O at 1.48–1.71 Å
Be ×1 at 0.4912 0.2814 0.1196; neighbours 4 O at 1.60–1.73 Å
Be ×1 at 0.9622 0.7386 0.8774; neighbours 4 O at 1.59–1.76 Å
Be ×1 at 0.0086 0.0824 0.1222; neighbours 4 O at 1.57–1.64 Å
Be ×1 at 0.4868 0.9362 0.8732; neighbours 4 O at 1.61–1.64 Å
Be ×1 at 0.6902 0.0490 0.5755; neighbours 4 O at 1.57–1.65 Å
Be ×1 at 0.1582 0.1190 0.4313; neighbours 4 O at 1.60–1.67 Å
Be ×1 at 0.7660 0.5889 0.1128; neighbours 4 O at 1.60–1.73 Å
Be ×1 at 0.2491 0.4376 0.8869; neighbours 4 O at 1.58–1.78 Å
Be ×1 at 0.7687 0.2299 0.8735; neighbours 4 O at 1.57–1.67 Å
Be ×1 at 0.2851 0.7987 0.1304; neighbours 4 O at 1.55–1.69 Å
O ×1 at 0.6655 0.1124 0.1099; neighbours 1 O at 1.46 Å, 2 Be at 1.60–1.64 Å
O ×1 at 0.1456 0.9073 0.8824; neighbours 1 O at 1.46 Å, 2 Be at 1.61–1.63 Å
O ×1 at 0.7620 0.1325 0.7266; neighbours 1 O at 1.52 Å, 2 Be at 1.57 Å
O ×1 at 0.2598 0.8810 0.2794; neighbours 1 O at 1.49 Å, 1 Be at 1.55 Å
O ×1 at 0.4952 0.1475 0.4744; neighbours 3 Be at 1.57–1.64 Å
O ×1 at 0.9876 0.9828 0.5209; neighbours 2 Be at 1.60–1.67 Å
O ×1 at 0.6157 0.0983 0.9594; neighbours 1 O at 1.46 Å, 2 Be at 1.58–1.61 Å
O ×1 at 0.1270 0.9248 0.0336; neighbours 1 O at 1.46 Å, 2 Be at 1.60 Å
O ×1 at 0.1064 0.6170 0.1099; neighbours 1 O at 1.46 Å, 2 Be at 1.62–1.69 Å
O ×1 at 0.5876 0.4063 0.8833; neighbours 1 O at 1.46 Å, 2 Be at 1.62–1.67 Å
O ×1 at 0.6998 0.5297 0.2771; neighbours 1 O at 1.32 Å, 1 Be at 1.73 Å
O ×1 at 0.1114 0.4871 0.7197; neighbours 1 O at 1.33 Å, 2 Be at 1.71–1.78 Å
O ×1 at 0.5156 0.4042 0.5654; neighbours 2 Be at 1.51–1.56 Å
O ×1 at 0.0054 0.2971 0.4617; neighbours 3 Be at 1.48–1.63 Å
O ×1 at 0.6065 0.7539 0.0728; neighbours 1 O at 1.48 Å, 2 Be at 1.60–1.67 Å
O ×1 at 0.0953 0.2730 0.9291; neighbours 1 O at 1.47 Å, 2 Be at 1.60–1.63 Å
O ×1 at 0.1565 0.2549 0.0787; neighbours 1 O at 1.47 Å, 2 Be at 1.62–1.64 Å
O ×1 at 0.6396 0.7679 0.9221; neighbours 1 O at 1.48 Å, 2 Be at 1.61–1.64 Å
O ×1 at 0.6228 0.4255 0.0354; neighbours 1 O at 1.46 Å, 2 Be at 1.60 Å
O ×1 at 0.1189 0.5986 0.9588; neighbours 1 O at 1.46 Å, 2 Be at 1.58 Å
O ×1 at 0.1227 0.0456 0.2729; neighbours 1 O at 1.49 Å, 2 Be at 1.57–1.60 Å
O ×1 at 0.5824 0.9753 0.7198; neighbours 1 O at 1.52 Å, 2 Be at 1.62–1.65 Å
O ×1 at 0.5870 0.3800 0.2803; neighbours 1 O at 1.32 Å, 2 Be at 1.73–1.80 Å
O ×1 at 0.9792 0.6303 0.7137; neighbours 1 O at 1.33 Å, 1 Be at 1.76 Å
Volume 30.6 Å³ per formula unit, formation energy -110 kcal/mol

BeO
Space group P1 (No. 1), 100 atoms in the conventional cell
Cell: a = 9.198 Å, b = 9.424 Å, c = 9.509 Å, α = 89.65 °, β = 88.75 °, γ = 89.01 °
Be: neighbours 3 to 4 O at 1.47–1.90 Å
O: neighbours 3 to 4 Be at 1.47–1.90 Å
Volume 16.5 Å³ per formula unit, formation energy -131 kcal/mol

Be2P2O7
Space group Pbcm (No. 57), 88 atoms in the conventional cell
Cell: a = 4.592 Å, b = 13.037 Å, c = 15.545 Å
Be ×8 at 0.1203 0.4595 0.5674; neighbours 4 O at 1.58–1.74 Å
Be ×8 at 0.2905 0.1773 0.6768; neighbours 4 O at 1.53–1.68 Å
P ×4 at 0.0450 0.9898 0.7500; neighbours 4 O at 1.49–1.59 Å
P ×4 at 0.1761 0.7731 0.7500; neighbours 4 O at 1.51–1.59 Å
P ×8 at 0.4237 0.6415 0.5110; neighbours 4 O at 1.49–1.58 Å
O ×8 at 0.0072 0.7437 0.6704; neighbours 1 P at 1.51 Å, 1 Be at 1.62 Å
O ×8 at 0.1170 0.4873 0.6666; neighbours 1 P at 1.49 Å, 1 Be at 1.58 Å
O ×8 at 0.1717 0.9358 0.4984; neighbours 1 P at 1.54 Å, 2 Be at 1.72–1.74 Å
O ×4 at 0.2402 0.0847 0.7500; neighbours 1 P at 1.53 Å, 2 Be at 1.67 Å
O ×4 at 0.2510 0.6079 0.2500; neighbours 2 P at 1.59 Å
O ×4 at 0.2736 0.7500 0.5000; neighbours 2 P at 1.58 Å
O ×8 at 0.4447 0.1330 0.5981; neighbours 1 P at 1.49 Å, 1 Be at 1.53 Å
O ×8 at 0.3575 0.1280 0.0594; neighbours 1 P at 1.50 Å, 1 Be at 1.58 Å
O ×4 at 0.4883 0.7321 0.7500; neighbours 1 P at 1.53 Å, 2 Be at 1.68 Å
Volume 116.3 Å³ per formula unit, formation energy -694 kcal/mol